Relaxed crystal structure (computed, from a machine-learned potential, ±5 kJ/mol per atom)

### Sr4SiAs4
Space group P-43n (No. 218), 72 atoms in the conventional cell
Cell: a = 12.673 Å
Sr ×24 at 0.1321 0.6443 0.0962
Sr ×8 at 0.8555 0.1445 0.8555
Si ×6 at 0.0000 0.5000 0.2500
Si ×2 at 0.5000 0.5000 0.5000
As ×24 at 0.1061 0.6172 0.3517
As ×8 at 0.1080 0.8920 0.1080
Volume 254.4 Å³ per formula unit, formation energy -1028 kJ/mol
Same arrangement of atoms: Sr4TiP4